## Mixtures of solids and their lowest-energy products at 0 K (calculated)

3 TcCl4 + 4 Tm = 3 Tc + 4 TmCl3   -29.48 ± 0.4 eV
3 HgO + Mo = 3 Hg + MoO3   -5.02 ± 0.14 eV
ZnTe + Ce2Te3: no products of lower energy found
4 USe3 + 9 Sm2Se3 = Sm10Se19 + 4 Sm2USe5   -1.12 ± 1.2 eV
ReCl4 + VCl5 = ReCl5 + VCl4   -0.35 ± 0.08 eV
Sb2Te3 + CuTe: no products of lower energy found
IrF4 + 4 Ag = Ir + 4 AgF   -1.52 ± 0.18 eV
GeBr4 + TiBr4: no products of lower energy found


CdSe + Sb2Se3: no products of lower energy found
CuCl2 + AlCl3: no products of lower energy found
ZnF2 + Tl: no products of lower energy found
GdCl3 + U: no products of lower energy found
Ce2S3 + Lu → 2 CeS + LuS   -133 ± 20 kJ/mol
ThO2 + WO3: no products of lower energy found


2 Cs2Te + 4 Na -> Cs + CsNa2 + 2 CsNaTe
Formation energies (eV): Cs2Te -3.67; Na 0.00; Cs 0.00; CsNa2 -0.01; CsNaTe -3.68.
ΔE = 1×(0.00) + 1×(-0.01) + 2×(-3.68) − 2×(-3.67) − 4×(0.00) = -0.03 ± 0.4 eV

SnSe + CeSe2: no products of lower energy found

SrS + Er2S3 -> SrEr2S4
Formation energies (eV): SrS -4.97; Er2S3 -11.98; SrEr2S4 -17.32.
ΔE = 1×(-17.32) − 1×(-4.97) − 1×(-11.98) = -0.37 ± 0.16 eV

3 Ta2O5 + 10 Ac -> 6 Ta + 5 Ac2O3
Formation energies (eV): Ta2O5 -21.479; Ac 0.000; Ta 0.000; Ac2O3 -18.297.
ΔE = 6×(0.000) + 5×(-18.297) − 3×(-21.479) − 10×(0.000) ≈ -27.05 ± 0.6 eV


3 ThSe2 + 4 Nd -> Th + 4 NdSe + 2 ThSe   -6.02 ± 0.5 eV
GeO2 + 2 Sr -> Ge + 2 SrO   -6.28 ± 0.1 eV
Gd2Te3 + Er -> ErTe + 2 GdTe   -1.10 ± 0.2 eV
IrTe2 + WTe2: no products of lower energy found
IrF3 + HfF4: no products of lower energy found
TiF4 + ZrF4: no products of lower energy found


La2Te3 + MnTe: no products of lower energy found
3 PbCl2 + 2 U -> 3 Pb + 2 UCl3   -165 ± 5 kcal/mol
2 DyBr3 + 2 Pm -> Dy + DyBr2 + 2 PmBr2   -39 ± 5 kcal/mol


NiO + PbO2 → NiPbO3   -5 ± 1.9 kcal/mol
MoS2 + Tc: no products of lower energy found